# KMnO2 polymorphs (calculated, from a machine-learned potential, ±3 kJ/mol)

A) Pnma, 56.7 Å³ per formula unit, energy above the lowest 21.9 kJ/mol; a = 12.662 Å, b = 2.872 Å, c = 6.242 Å
   K: 6 O at 2.61–2.92 Å
   Mn: 5 O at 1.91–2.22 Å
   O: 2 to 3 Mn at 1.91–2.22 Å, 3 K at 2.61–2.92 Å
B) Pnnm, 58.9 Å³ per formula unit, energy above the lowest 44.8 kJ/mol; a = 6.380 Å, b = 6.494 Å, c = 2.844 Å
   K: 6 O at 2.70 Å
   Mn: 4 O at 1.90 Å
   O: 2 Mn at 1.90 Å, 3 K at 2.70 Å
C) P2_1/m, 58.3 Å³ per formula unit, energy above the lowest 0.0 kJ/mol; a = 6.219 Å, b = 11.291 Å, c = 9.996 Å, β = 94.4 °
   K: 6 to 7 O at 2.61–3.54 Å
   Mn: 5 O at 1.90–2.30 Å, 0 to 2 Mn at 2.81 Å
   O: 2 to 3 Mn at 1.90–2.30 Å, 2 to 4 K at 2.61–3.54 Å


# Relaxed crystal structures (±0.05 eV/atom)

### K4MnMo3O12
Space group P-1 (No. 2), 40 atoms in the conventional cell
Cell: a = 7.631 Å, b = 9.823 Å, c = 10.046 Å, α = 92.61 °, β = 106.73 °, γ = 105.08 °
K ×2 at 0.7726 0.2353 0.2763; neighbours 7 O at 2.60–3.55 Å
K ×2 at 0.2511 0.4754 0.0269; neighbours 8 O at 2.72–3.41 Å
K ×2 at 0.6462 0.5686 0.3841; neighbours 6 O at 2.57–2.77 Å
K ×1 at 0.5000 0.0000 0.5000; neighbours 8 O at 2.80–3.20 Å
K ×1 at 0.0000 0.0000 0.5000; neighbours 6 O at 2.72–2.79 Å
Mn ×2 at 0.1459 0.8793 0.0487; neighbours 6 O at 2.07–2.62 Å
Mo ×2 at 0.6222 0.8481 0.1111; neighbours 4 O at 1.75–1.80 Å
Mo ×2 at 0.1180 0.6390 0.3131; neighbours 4 O at 1.75–1.80 Å
Mo ×2 at 0.7532 0.8067 0.7458; neighbours 4 O at 1.74–1.79 Å
O ×2 at 0.6057 0.1463 0.9976; neighbours 1 Mo at 1.78 Å, 1 Mn at 2.15 Å, 1 K at 2.72 Å
O ×2 at 0.5519 0.6862 0.7673; neighbours 1 Mo at 1.75 Å, 3 K at 2.69–2.97 Å
O ×2 at 0.3005 0.5586 0.3721; neighbours 1 Mo at 1.75 Å, 3 K at 2.58–3.41 Å
O ×2 at 0.8861 0.3094 0.8574; neighbours 1 Mo at 1.80 Å, 1 Mn at 2.11 Å, 2 K at 2.82–2.92 Å
O ×2 at 0.9644 0.7728 0.8548; neighbours 1 Mo at 1.79 Å, 1 Mn at 2.08 Å, 2 K at 2.71–3.06 Å
O ×2 at 0.1499 0.7828 0.4390; neighbours 1 Mo at 1.77 Å, 3 K at 2.77–2.84 Å
O ×2 at 0.9004 0.5097 0.2884; neighbours 1 Mo at 1.75 Å, 3 K at 2.57–3.07 Å
O ×2 at 0.8136 0.9145 0.0388; neighbours 1 Mo at 1.80 Å, 2 Mn at 2.23–2.62 Å
O ×2 at 0.6045 0.6694 0.1316; neighbours 1 Mo at 1.75 Å, 3 K at 2.72–2.74 Å
O ×2 at 0.7382 0.9843 0.7654; neighbours 1 Mo at 1.78 Å, 1 Mn at 2.07 Å, 1 K at 2.80 Å
O ×2 at 0.3221 0.0552 0.7238; neighbours 1 Mo at 1.75 Å, 3 K at 2.72–3.04 Å
O ×2 at 0.2454 0.2157 0.4272; neighbours 1 Mo at 1.74 Å, 4 K at 2.57–3.55 Å
Volume 345.2 Å³ per formula unit, formation energy -2.195 eV/atom

### K10MnMo7O27
Space group Pmn2_1 (No. 31), 90 atoms in the conventional cell
Cell: a = 18.284 Å, b = 7.859 Å, c = 10.525 Å
K ×4 at 0.6757 0.0400 0.6946; neighbours 10 O at 2.63–3.51 Å
K ×4 at 0.1546 0.2554 0.5133; neighbours 9 O at 2.65–3.27 Å
K ×2 at 0.0000 0.8906 0.6147; neighbours 8 O at 2.54–3.08 Å
K ×2 at 0.5000 0.3735 0.7683; neighbours 9 O at 2.63–3.52 Å
K ×4 at 0.1844 0.7370 0.5234; neighbours 8 O at 2.60–3.50 Å
K ×4 at 0.6417 0.3802 0.3608; neighbours 10 O at 2.70–3.54 Å
Mn ×2 at 0.5000 0.7049 0.5146; neighbours 6 O at 2.07–2.28 Å
Mo ×4 at 0.1704 0.4736 0.1809; neighbours 4 O at 1.76–1.78 Å
Mo ×4 at 0.3456 0.9098 0.3450; neighbours 4 O at 1.74–1.82 Å
Mo ×2 at 0.5000 0.1165 0.4977; neighbours 6 O at 1.73–2.25 Å
Mo ×2 at 0.5000 0.8977 0.8272; neighbours 4 O at 1.73–1.81 Å
Mo ×2 at 0.5000 0.5635 0.1792; neighbours 4 O at 1.75–1.78 Å
O ×4 at 0.4222 0.9987 0.8919; neighbours 1 Mo at 1.77 Å, 5 K at 2.76–3.52 Å
O ×4 at 0.5756 0.2127 0.5692; neighbours 1 Mo at 1.75 Å, 3 K at 2.63–2.83 Å
O ×4 at 0.7712 0.5564 0.0629; neighbours 1 Mo at 1.76 Å, 3 K at 2.65–2.83 Å
O ×4 at 0.6460 0.0389 0.2093; neighbours 1 Mo at 1.76 Å, 5 K at 2.72–3.32 Å
O ×4 at 0.4293 0.9069 0.4383; neighbours 2 Mo at 1.82–2.19 Å, 1 Mn at 2.20 Å, 1 K at 3.47 Å
O ×4 at 0.6772 0.7060 0.2952; neighbours 1 Mo at 1.74 Å, 4 K at 2.73–3.51 Å
O ×4 at 0.4215 0.4555 0.1229; neighbours 1 Mo at 1.77 Å, 4 K at 2.67–3.08 Å
O ×4 at 0.0872 0.4083 0.1075; neighbours 1 Mo at 1.78 Å, 1 Mn at 2.07 Å, 2 K at 2.89–3.24 Å
O ×2 at 0.5000 0.2009 0.3457; neighbours 1 Mo at 1.73 Å, 3 K at 2.54–2.95 Å
O ×2 at 0.5000 0.7753 0.1276; neighbours 1 Mo at 1.75 Å, 3 K at 2.63–3.08 Å
O ×4 at 0.7137 0.7055 0.7490; neighbours 1 Mo at 1.77 Å, 4 K at 2.78–3.03 Å
O ×4 at 0.7259 0.9887 0.4405; neighbours 1 Mo at 1.76 Å, 5 K at 2.71–3.54 Å
O ×4 at 0.6498 0.3753 0.7989; neighbours 1 Mo at 1.76 Å, 3 K at 2.60–2.89 Å
O ×2 at 0.5000 0.9248 0.6563; neighbours 2 Mo at 1.81–2.25 Å, 1 Mn at 2.28 Å, 2 K at 3.36 Å
O ×2 at 0.5000 0.5620 0.3487; neighbours 1 Mo at 1.78 Å, 1 Mn at 2.08 Å, 2 K at 2.96 Å
O ×2 at 0.0000 0.3173 0.3642; neighbours 1 Mo at 1.73 Å, 3 K at 2.63–3.27 Å
Volume 756.3 Å³ per formula unit, formation energy -2.198 eV/atom

### K2Mn2Mo3O12
Space group Pcca (No. 54), 152 atoms in the conventional cell
Cell: a = 10.654 Å, b = 12.234 Å, c = 17.964 Å
K ×4 at 0.7500 0.5000 0.4451; neighbours 12 O at 2.66–3.47 Å
K ×4 at 0.5000 0.4969 0.2500; neighbours 10 O at 2.54–3.45 Å
K ×8 at 0.7745 0.1516 0.9615; neighbours 10 O at 2.68–3.49 Å
Mn ×4 at 0.5000 0.8334 0.7500; neighbours 6 O at 2.12–2.26 Å
Mn ×4 at 0.2500 0.0000 0.2146; neighbours 6 O at 2.15–2.20 Å
Mn ×8 at 0.5855 0.3235 0.5968; neighbours 6 O at 2.12–2.19 Å
Mo ×8 at 0.7202 0.7001 0.2964; neighbours 4 O at 1.73–1.81 Å
Mo ×8 at 0.9254 0.3571 0.5875; neighbours 4 O at 1.76 Å
Mo ×8 at 0.0469 0.0222 0.3849; neighbours 4 O at 1.73–1.80 Å
O ×8 at 0.5584 0.5002 0.6012; neighbours 1 Mo at 1.77 Å, 1 Mn at 2.18 Å, 3 K at 2.74–3.47 Å
O ×8 at 0.2741 0.6629 0.9505; neighbours 1 Mo at 1.77 Å, 1 Mn at 2.19 Å, 2 K at 2.75–2.81 Å
O ×8 at 0.3047 0.1721 0.2009; neighbours 1 Mo at 1.81 Å, 2 Mn at 2.20–2.26 Å, 1 K at 2.95 Å
O ×8 at 0.8932 0.0262 0.7029; neighbours 1 Mo at 1.80 Å, 2 Mn at 2.15–2.23 Å
O ×8 at 0.5393 0.6837 0.9781; neighbours 1 Mo at 1.76 Å, 1 Mn at 2.19 Å, 2 K at 2.84–3.23 Å
O ×8 at 0.8901 0.8484 0.5943; neighbours 1 Mo at 1.76 Å, 1 Mn at 2.12 Å, 1 K at 2.68 Å
O ×8 at 0.1188 0.9738 0.6250; neighbours 1 Mo at 1.77 Å, 1 Mn at 2.16 Å, 2 K at 2.74–2.90 Å
O ×8 at 0.4382 0.7139 0.8270; neighbours 1 Mo at 1.77 Å, 1 Mn at 2.12 Å, 1 K at 3.00 Å
O ×8 at 0.1754 0.4021 0.6792; neighbours 1 Mo at 1.73 Å, 2 K at 2.54–2.66 Å
O ×8 at 0.1068 0.3007 0.1318; neighbours 1 Mo at 1.77 Å, 1 Mn at 2.16 Å, 3 K at 3.05–3.45 Å
O ×8 at 0.1477 0.6702 0.7897; neighbours 1 Mo at 1.77 Å, 1 Mn at 2.14 Å, 1 K at 2.74 Å
O ×8 at 0.5881 0.0697 0.0459; neighbours 1 Mo at 1.73 Å, 3 K at 2.69–3.49 Å
Volume 292.7 Å³ per formula unit, formation energy -2.158 eV/atom

### KMnN
Space group Pnma (No. 62), 12 atoms in the conventional cell
Cell: a = 9.960 Å, b = 3.744 Å, c = 6.737 Å
K ×4 at 0.1713 0.7500 0.4459; neighbours 4 N at 2.87–3.45 Å
Mn ×4 at 0.0309 0.7500 0.8865; neighbours 3 N at 1.91–2.03 Å, 2 Mn at 2.49 Å
N ×4 at 0.4541 0.7500 0.3346; neighbours 3 Mn at 1.91–2.03 Å, 4 K at 2.87–3.45 Å
Volume 62.8 Å³ per formula unit, formation energy -0.075 eV/atom

### KMnN
Space group P4/mmm (No. 123), 3 atoms in the conventional cell
Cell: a = 4.252 Å, c = 3.658 Å
K ×1 at 0.5000 0.5000 0.5000; neighbours 4 N at 3.01 Å
Mn ×1 at 0.0000 0.0000 0.0000; neighbours 2 N at 1.83 Å
N ×1 at 0.0000 0.0000 0.5000; neighbours 2 Mn at 1.83 Å, 4 K at 3.01 Å
Volume 66.1 Å³ per formula unit, formation energy 0.092 eV/atom

### KPrMnNbO6
Space group P1 (No. 1), 10 atoms in the conventional cell
Cell: a = 5.398 Å, b = 5.402 Å, c = 5.628 Å, α = 118.32 °, β = 118.37 °, γ = 90.15 °
K ×1 at 0.2473 0.7549 0.5018; neighbours 12 O at 2.59–3.09 Å
Pr ×1 at 0.7397 0.2623 0.4993; neighbours 12 O at 2.42–3.24 Å
Mn ×1 at 0.9986 0.0026 0.9999; neighbours 6 O at 1.90–2.22 Å
Nb ×1 at 0.5001 0.5039 0.0002; neighbours 6 O at 1.96–2.01 Å
O ×1 at 0.7217 0.7038 0.4695; neighbours 1 Nb at 1.96 Å, 1 Mn at 2.22 Å, 2 Pr at 2.47–2.94 Å, 2 K at 2.66–2.76 Å
O ×1 at 0.2982 0.2720 0.5303; neighbours 1 Nb at 1.97 Å, 1 Mn at 2.22 Å, 2 Pr at 2.47–2.93 Å, 2 K at 2.70–2.73 Å
O ×1 at 0.7219 0.2114 0.0362; neighbours 1 Mn at 1.90 Å, 1 Nb at 2.01 Å, 2 Pr at 2.44–3.21 Å, 2 K at 2.70–3.02 Å
O ×1 at 0.3116 0.8176 0.0307; neighbours 1 Mn at 1.94 Å, 1 Nb at 1.96 Å, 2 Pr at 2.50–3.18 Å, 2 K at 2.68–3.00 Å
O ×1 at 0.1610 0.2665 0.9352; neighbours 1 Mn at 1.93 Å, 1 Nb at 2.01 Å, 2 Pr at 2.42–3.24 Å, 2 K at 2.82–2.91 Å
O ×1 at 0.7998 0.7049 0.9968; neighbours 1 Mn at 1.92 Å, 1 Nb at 1.96 Å, 2 Pr at 2.54–3.16 Å, 2 K at 2.59–3.09 Å
Volume 121.5 Å³ per formula unit, formation energy -2.807 eV/atom

### KSrNdMnO6
Space group P1 (No. 1), 10 atoms in the conventional cell
Cell: a = 5.700 Å, b = 5.703 Å, c = 5.710 Å, α = 60.05 °, β = 89.85 °, γ = 60.02 °
K ×1 at 0.7502 0.5000 0.2498; neighbours 12 O at 2.72–3.01 Å
Sr ×1 at 0.2515 0.4974 0.7538; neighbours 12 O at 2.64–3.09 Å
Nd ×1 at 0.5005 0.9998 0.4999; neighbours 6 O at 2.17 Å
Mn ×1 at 0.9999 0.9998 0.0006; neighbours 6 O at 1.88 Å
O ×1 at 0.7438 0.0107 0.7812; neighbours 1 Mn at 1.88 Å, 1 Nd at 2.17 Å, 2 Sr at 2.72–2.99 Å, 2 K at 2.79–2.94 Å
O ×1 at 0.2456 0.0095 0.2087; neighbours 1 Mn at 1.88 Å, 1 Nd at 2.17 Å, 2 Sr at 2.71–3.01 Å, 2 K at 2.78–2.93 Å
O ×1 at 0.2427 0.5361 0.2090; neighbours 1 Mn at 1.88 Å, 1 Nd at 2.17 Å, 2 Sr at 2.71–3.01 Å, 2 K at 2.80–2.92 Å
O ×1 at 0.7488 0.4645 0.7810; neighbours 1 Mn at 1.88 Å, 1 Nd at 2.17 Å, 2 Sr at 2.74–2.96 Å, 2 K at 2.78–2.94 Å
O ×1 at 0.8105 0.9592 0.2739; neighbours 1 Mn at 1.88 Å, 1 Nd at 2.17 Å, 2 Sr at 2.64–3.09 Å, 2 K at 2.86–2.87 Å
O ×1 at 0.2065 0.0229 0.7422; neighbours 1 Mn at 1.88 Å, 1 Nd at 2.17 Å, 2 K at 2.72–3.01 Å, 2 Sr at 2.84–2.87 Å
Volume 131.6 Å³ per formula unit, formation energy -2.291 eV/atom

### KSrNdMnO6
Space group P4_2/nnm (No. 134), 40 atoms in the conventional cell, origin choice 2
Cell: a = 8.089 Å, c = 8.072 Å
K ×4 at 0.7500 0.7500 0.2500; neighbours 12 O at 2.86–2.93 Å
Sr ×2 at 0.7500 0.2500 0.7500; neighbours 12 O at 2.82–2.84 Å
Sr ×2 at 0.2500 0.7500 0.7500; neighbours 12 O at 2.80–2.89 Å
Nd ×4 at 0.0000 0.5000 0.5000; neighbours 6 O at 2.16 Å
Mn ×4 at 0.5000 0.0000 0.0000; neighbours 6 O at 1.86–1.89 Å
O ×8 at 0.9982 0.4982 0.7693; neighbours 1 Mn at 1.86 Å, 1 Nd at 2.17 Å, 2 Sr at 2.84–2.89 Å, 2 K at 2.86 Å
O ×16 at 0.0097 0.7668 0.5017; neighbours 1 Mn at 1.89 Å, 1 Nd at 2.16 Å, 2 Sr at 2.80–2.82 Å, 2 K at 2.91–2.93 Å
Volume 132.1 Å³ per formula unit, formation energy -2.301 eV/atom
Same arrangement of atoms: KSrPrSbO6, KEuBiZrO6, KSrTbSbO6, KBaCeBiO6


# Relaxed crystal structure (±3 kJ/mol per atom)

### KMnO2
Space group Pnma (No. 62), 16 atoms in the conventional cell
Cell: a = 12.662 Å, b = 2.872 Å, c = 6.242 Å
K ×4 at 0.1343 0.2500 0.0184; neighbours 6 O at 2.61–2.92 Å
Mn ×4 at 0.1019 0.2500 0.5106; neighbours 5 O at 1.91–2.22 Å
O ×4 at 0.1726 0.7500 0.3703; neighbours 2 Mn at 1.91 Å, 3 K at 2.61–2.67 Å
O ×4 at 0.0444 0.7500 0.6854; neighbours 3 Mn at 1.94–2.22 Å, 3 K at 2.77–2.92 Å
Volume 56.7 Å³ per formula unit, formation energy -742 kJ/mol


# Average Li voltages between lowest structures, 0 K (±0.12 V)

composition without Li  step              Li per unit of it  voltage against Li metal (V)
KMnO2                   KMnO2 to KLiMnO2  0 to 1             1.46


# Isostructural KMnA, A = P, As, Sb and Bi, P4/nmm (No. 129) (±1.2 kcal/mol per atom)

| compound | a (Å) | c (Å) | A–Mn distance (Å) | formation energy (kcal/mol) |
| --- | --- | --- | --- | --- |
| KMnP | 4.264 | 7.581 | 2.54 | -42 |
| KMnAs | 4.399 | 7.715 | 2.64 | -42 |
| KMnSb | 4.666 | 8.105 | 2.82 | -35 |
| KMnBi | 4.745 | 8.239 | 2.90 | -25 |


# K4MgMn4O8 polymorphs (±3 kcal/mol)

A) P1, 251.0 Å³ per formula unit, energy above the lowest 13.5 kcal/mol; a = 6.094 Å, b = 6.098 Å, c = 7.462 Å, α = 107.7 °, β = 107.2 °, γ = 90.3 °
   K: 5 to 6 O at 2.41–3.47 Å
   Mg: 4 O at 1.96–2.07 Å
   Mn: 5 O at 1.88–2.27 Å, 0 to 1 Mn at 2.78 Å
   O: 2 to 3 Mn at 1.88–2.27 Å, 0 to 1 Mg at 1.96–2.07 Å, 2 to 3 K at 2.41–3.47 Å
B) P1, 258.2 Å³ per formula unit, energy above the lowest 0.0 kcal/mol; a = 3.046 Å, b = 6.751 Å, c = 12.687 Å, α = 95.3 °, β = 96.2 °, γ = 90.4 °
   K: 4 to 6 O at 2.49–3.53 Å
   Mg: 4 O at 1.91–2.01 Å
   Mn: 4 to 5 O at 1.95–2.21 Å
   O: 0 to 2 Mg at 1.91–2.01 Å, 1 to 3 Mn at 1.95–2.21 Å, 1 to 4 K at 2.49–3.53 Å
C) Cm, 275.6 Å³ per formula unit, energy above the lowest 8.9 kcal/mol; a = 29.335 Å, b = 3.038 Å, c = 6.328 Å, β = 102.2 °
   K: 5 to 6 O at 2.52–3.54 Å
   Mg: 3 O at 1.87 Å
   Mn: 4 to 5 O at 1.98–2.29 Å
   O: 0 to 2 Mg at 1.87 Å, 1 to 3 Mn at 1.98–2.29 Å, 1 to 4 K at 2.52–3.54 Å
D) C2, 250.1 Å³ per formula unit, energy above the lowest 15.5 kcal/mol; a = 9.113 Å, b = 9.103 Å, c = 7.556 Å, β = 127.1 °
   K: 5 to 6 O at 2.48–3.45 Å
   Mg: 4 O at 1.95–2.01 Å
   Mn: 5 O at 1.94–2.27 Å
   O: 2 to 3 Mn at 1.94–2.27 Å, 0 to 1 Mg at 1.95–2.01 Å, 2 to 3 K at 2.48–3.45 Å